# Crystal structures of Rb3Sr (calculated, ±0.6 kcal/mol)

a) Fm-3m, 304.3 Å³ per formula unit, relative energy 0.3 kcal/mol; a = 10.677 Å
   Rb (0.750, 0.250, 0.250): 10 Rb at 4.62–5.34 Å, 4 Sr at 4.62 Å
   Rb (0.500, 0.500, 0.000): 8 Rb at 4.62 Å
   Sr (0.500, 0.500, 0.500): 8 Rb at 4.62 Å

b) Pm-3m, 313.8 Å³ per formula unit, relative energy 0.2 kcal/mol; a = 6.796 Å
   Rb (0.000, 0.500, 0.500): 8 Rb at 4.81 Å, 4 Sr at 4.81 Å
   Sr (0.000, 0.000, 0.000): 12 Rb at 4.81 Å

c) I4/mmm, 312.4 Å³ per formula unit, relative energy 0.0 kcal/mol; a = 6.815 Å, c = 13.453 Å
   Rb (0.000, 0.500, 0.250): 8 Rb at 4.79–4.82 Å, 4 Sr at 4.79 Å
   Rb (0.000, 0.000, 0.500): 8 Rb at 4.79 Å, 4 Sr at 4.82 Å
   Sr (0.000, 0.000, 0.000): 12 Rb at 4.79–4.82 Å

* * *

# Isostructural RbSr2G5, G = Cl, Br and I, P2_1/c (No. 14) (±0.03 eV per atom)

| compound | a (Å) | b (Å) | c (Å) | β (°) | energy of formation (eV per formula unit) |
| --- | --- | --- | --- | --- | --- |
| RbSr2Cl5 | 8.929 | 7.842 | 12.589 | 90.2 | -22.06 |
| RbSr2Br5 | 9.353 | 8.280 | 13.210 | 90.2 | -18.97 |
| RbSr2I5 | 9.992 | 8.943 | 14.211 | 90.2 | -15.39 |